Crystal structures of SrAl2B2O7 (calculated, ±8 kJ/mol)

A) R-3c, 165.5 Å³ per formula unit, energy above the lowest 0.0 kJ/mol; a = 4.892 Å, c = 47.918 Å
   Sr (0.000, 0.000, 0.000): 12 O at 2.53–3.30 Å
   Al (0.000, 0.000, 0.215): 4 O at 1.67–1.77 Å
   B (0.000, 0.000, 0.133): 3 O at 1.37 Å
   O (0.754, 0.696, 0.134): 1 B at 1.37 Å, 1 Al at 1.77 Å, 2 Sr at 2.53–3.30 Å
   O (0.667, 0.333, 0.083): 2 Al at 1.67 Å
B) R32, 165.5 Å³ per formula unit, energy above the lowest 2.0 kJ/mol; a = 4.880 Å, c = 24.072 Å
   Sr (0.667, 0.333, 0.333): 12 O at 2.53–3.31 Å
   Al (0.333, 0.667, 0.097): 4 O at 1.67–1.77 Å
   B (0.000, 0.000, 0.265): 3 O at 1.37 Å
   O (0.971, 0.390, 0.066): 1 B at 1.37 Å, 1 Al at 1.77 Å, 2 Sr at 2.53–3.31 Å
   O (0.333, 0.667, 0.167): 2 Al at 1.67 Å

Crystal structures of SrAl2S4 (±7 meV/atom)

1) Fddd, 159.8 Å³ per formula unit, energy above the lowest 0 meV/atom; a = 12.098 Å, b = 20.364 Å, c = 20.751 Å
   Sr: 8 S at 3.08–3.10 Å
   Al: 4 S at 2.22–2.26 Å
   S: 2 Al at 2.22–2.26 Å, 2 Sr at 3.08–3.10 Å

2) Cccm, 160.7 Å³ per formula unit, energy above the lowest 11 meV/atom; a = 5.908 Å, b = 10.412 Å, c = 10.450 Å
   Sr: 8 S at 3.09–3.13 Å
   Al: 4 S at 2.23–2.28 Å
   S: 2 Al at 2.23–2.28 Å, 2 Sr at 3.09–3.13 Å